## Relaxed crystal structure (computed, machine-learned potential, ±0.03 eV per atom)

### ScTaO4
Space group P2/c (No. 13), 12 atoms in the conventional cell
Cell: a = 4.789 Å, b = 5.667 Å, c = 5.098 Å, β = 91.44 °
Sc ×2 at 0.5000 0.6767 0.7500; neighbours 6 O at 2.07–2.16 Å
Ta ×2 at 0.0000 0.1774 0.7500; neighbours 6 O at 1.89–2.13 Å
O ×4 at 0.2184 0.8940 0.9354; neighbours 2 Ta at 1.98–2.13 Å, 1 Sc at 2.07 Å
O ×4 at 0.2643 0.3850 0.9053; neighbours 1 Ta at 1.89 Å, 2 Sc at 2.09–2.16 Å
Volume 69.2 Å³ per formula unit, formation energy -21.19 eV per formula unit